## TmCoR, R = Si, Ge and Sn, space group Pnma (No. 62) (calculated, machine-learned potential, ±0.05 eV/atom)

compound  a (Å)  b (Å)  c (Å)  R–Co distance (Å)  energy of formation (eV/atom)
TmCoSi    6.714  4.090  7.041  2.37               -0.772
TmCoGe    6.772  4.160  7.156  2.43               -0.764
TmCoSn    7.106  4.477  7.343  2.58               -0.609

## Polymorphs of MgTm2Cr2O8 (±8 kJ/mol)

1) P1, 162.1 Å³ per formula unit, relative energy 0.0 kJ/mol; a = 5.822 Å, b = 5.836 Å, c = 6.124 Å, α = 104.1 °, β = 116.2 °, γ = 106.3 °
   Tm: 8 O at 2.21–2.97 Å
   Mg: 6 O at 1.94–2.35 Å
   Cr: 4 O at 1.72–1.84 Å
   O: 1 Cr at 1.72–1.84 Å, 2 Tm at 2.21–2.97 Å, 0 to 1 Mg at 1.94–2.35 Å
2) C2, 162.1 Å³ per formula unit, relative energy 0.0 kJ/mol; a = 9.325 Å, b = 6.993 Å, c = 6.316 Å, β = 128.1 °
   Tm: 8 O at 2.21–2.97 Å
   Mg: 6 O at 1.94–2.33 Å
   Cr: 4 O at 1.72–1.84 Å
   O: 1 Cr at 1.72–1.84 Å, 2 Tm at 2.21–2.97 Å, 0 to 1 Mg at 1.94–2.33 Å